## Relaxed crystal structures (calculated, from a machine-learned potential, ±1.2 kcal/mol per atom)

Mg2PmGd
Space group Fm-3m (No. 225), 16 atoms in the conventional cell
Cell: a = 7.626 Å
Pm ×4; neighbours 8 Mg at 3.30 Å, 6 Gd at 3.81 Å
Gd ×4; neighbours 8 Mg at 3.30 Å, 6 Pm at 3.81 Å
Mg ×8; neighbours 4 Gd at 3.30 Å, 4 Pm at 3.30 Å
Volume 110.9 Å³ per formula unit, formation energy -11 kcal/mol

---

MgGdPt
Space group P-62m (No. 189), 9 atoms in the conventional cell
Cell: a = 7.352 Å, c = 4.078 Å
Gd ×3; neighbours 5 Pt at 3.01 Å, 6 Mg at 3.25–3.33 Å, 6 Gd at 3.85–4.08 Å
Mg ×3; neighbours 4 Pt at 2.71–2.84 Å, 2 Mg at 3.10 Å, 6 Gd at 3.25–3.33 Å
Pt ×1; neighbours 6 Mg at 2.71 Å, 3 Gd at 3.02 Å
Pt ×2; neighbours 3 Mg at 2.84 Å, 6 Gd at 3.01 Å
Volume 63.6 Å³ per formula unit, formation energy -62 kcal/mol

---

MgGdRh2
Space group Fm-3m (No. 225), 16 atoms in the conventional cell
Cell: a = 6.538 Å
Gd ×4; neighbours 8 Rh at 2.83 Å, 6 Mg at 3.27 Å, 12 Gd at 4.62 Å
Mg ×4; neighbours 8 Rh at 2.83 Å, 6 Gd at 3.27 Å
Rh ×8; neighbours 4 Gd at 2.83 Å, 4 Mg at 2.83 Å, 6 Rh at 3.27 Å
Volume 69.9 Å³ per formula unit, formation energy -57 kcal/mol

---

MgGd2Ru
Space group Fm-3m (No. 225), 16 atoms in the conventional cell
Cell: a = 7.124 Å
Gd ×8; neighbours 4 Mg at 3.08 Å, 4 Ru at 3.08 Å, 6 Gd at 3.56 Å
Mg ×4; neighbours 8 Gd at 3.08 Å, 6 Ru at 3.56 Å
Ru ×4; neighbours 8 Gd at 3.08 Å, 6 Mg at 3.56 Å
Volume 90.4 Å³ per formula unit, formation energy -11 kcal/mol

---

MgGd2S4
Space group Pca2_1 (No. 29), 56 atoms in the conventional cell
Cell: a = 12.667 Å, b = 7.576 Å, c = 12.714 Å
Gd ×4; neighbours 6 S at 2.69–2.76 Å
Gd ×4; neighbours 6 S at 2.68–2.77 Å
Gd ×4; neighbours 7 S at 2.73–2.99 Å
Gd ×4; neighbours 7 S at 2.72–3.00 Å
Mg ×4; neighbours 6 S at 2.52–2.73 Å
Mg ×4; neighbours 6 S at 2.52–2.68 Å
S ×4; neighbours 1 Mg at 2.66 Å, 4 Gd at 2.73–2.86 Å
S ×4; neighbours 1 Mg at 2.68 Å, 4 Gd at 2.74–2.91 Å
S ×4; neighbours 2 Mg at 2.52–2.68 Å, 3 Gd at 2.72–2.87 Å
S ×4; neighbours 2 Mg at 2.56–2.73 Å, 3 Gd at 2.76–2.93 Å
S ×4; neighbours 1 Mg at 2.52 Å, 3 Gd at 2.69–2.73 Å
S ×4; neighbours 1 Mg at 2.53 Å, 3 Gd at 2.70–2.75 Å
S ×4; neighbours 2 Mg at 2.68 Å, 3 Gd at 2.69–3.00 Å
S ×4; neighbours 2 Mg at 2.67–2.70 Å, 3 Gd at 2.68–2.99 Å
Volume 152.5 Å³ per formula unit, formation energy -349 kcal/mol

---

MgGd2Tl
Space group I4/mmm (No. 139), 8 atoms in the conventional cell
Cell: a = 5.349 Å, c = 7.513 Å
Gd ×4; neighbours 4 Mg at 3.27 Å, 4 Tl at 3.27 Å, 6 Gd at 3.76–3.78 Å
Mg ×2; neighbours 8 Gd at 3.27 Å
Tl ×2; neighbours 8 Gd at 3.27 Å
Volume 107.5 Å³ per formula unit, formation energy -31 kcal/mol

---

MgGdTl
Space group P-62m (No. 189), 9 atoms in the conventional cell
Cell: a = 7.542 Å, c = 4.608 Å
Gd ×3; neighbours 5 Tl at 3.21 Å, 6 Mg at 3.39–3.62 Å, 6 Gd at 3.89–4.61 Å
Mg ×3; neighbours 4 Tl at 2.91–2.95 Å, 2 Mg at 3.19 Å, 6 Gd at 3.39–3.62 Å
Tl ×2; neighbours 3 Mg at 2.91 Å, 6 Gd at 3.22 Å
Tl ×1; neighbours 6 Mg at 2.95 Å, 3 Gd at 3.21 Å
Volume 75.6 Å³ per formula unit, formation energy -34 kcal/mol

---

GdMn12
Space group I4/mmm (No. 139), 26 atoms in the conventional cell
Cell: a = 8.548 Å, c = 4.715 Å
Gd ×2; neighbours 20 Mn at 3.05–3.24 Å, 2 Gd at 4.71 Å
Mn ×8; neighbours 13 Mn at 2.34–2.88 Å, 1 Gd at 3.10 Å
Mn ×8; neighbours 10 Mn at 2.45–2.73 Å, 2 Gd at 3.05 Å
Mn ×8; neighbours 10 Mn at 2.36–2.62 Å, 2 Gd at 3.24 Å
Volume 172.2 Å³ per formula unit, formation energy -2 kcal/mol